Polymorphs of TaP4S5Cl5 (calculated, from a machine-learned potential, ±7 meV/atom)

a) P-1, 365.0 Å³ per formula unit, relative energy 0 meV/atom
   Ta: 5 Cl at 2.27–2.36 Å, 1 S at 2.66 Å
   P: 1 to 3 S at 1.99–2.17 Å, 0 to 2 P at 2.22–2.27 Å
   S: 1 to 2 P at 1.99–2.17 Å, 0 to 1 Ta at 2.66 Å
   Cl: 1 Ta at 2.27–2.36 Å

b) P2_1/c, 371.6 Å³ per formula unit, relative energy 9 meV/atom
   Ta: 5 Cl at 2.25–2.33 Å, 1 P at 2.73 Å
   P: 2 to 3 S at 2.08–2.13 Å, 0 to 1 P at 2.29 Å, 0 to 1 Ta at 2.73 Å
   S: 2 P at 2.08–2.13 Å
   Cl: 1 Ta at 2.25–2.33 Å

* * *

Polymorphs of TaPd (±0.3 kcal/mol)

A) P4/nmm, 32.2 Å³ per formula unit, energy above the lowest 5.0 kcal/mol; a = 2.822 Å, c = 8.078 Å; origin choice 2
   Ta (0.750, 0.750, 0.636): 4 Pd at 2.79 Å, 12 Ta at 2.82–3.99 Å
   Pd (0.750, 0.750, 0.123): 4 Ta at 2.79 Å, 8 Pd at 2.81 Å
B) P4/nmm, 32.2 Å³ per formula unit, energy above the lowest 0.0 kcal/mol; a = 3.269 Å, c = 6.033 Å; origin choice 2
   Ta (0.250, 0.250, 0.854): 6 Pd at 2.68–3.12 Å, 8 Ta at 2.90–3.27 Å
   Pd (0.250, 0.250, 0.372): 6 Ta at 2.68–3.12 Å, 8 Pd at 2.78–3.27 Å
C) R-3m, 32.2 Å³ per formula unit, energy above the lowest 13.3 kcal/mol; a = 2.848 Å, c = 13.735 Å
   Ta (0.000, 0.000, 0.500): 6 Pd at 2.82 Å, 6 Ta at 2.85 Å
   Pd (0.667, 0.333, 0.333): 6 Ta at 2.82 Å, 6 Pd at 2.85 Å

* * *

Polymorphs of TaPd3 (±3 kJ/mol)

A) I4/mmm, 59.4 Å³ per formula unit, relative energy 0.0 kJ/mol; a = 3.867 Å, c = 7.942 Å
   Ta (0.500, 0.500, 0.500): 12 Pd at 2.73–2.77 Å, 4 Ta at 3.87 Å
   Pd (0.500, 0.500, 0.000): 4 Ta at 2.73 Å, 8 Pd at 2.77 Å
   Pd (0.500, 0.000, 0.750): 8 Pd at 2.73–2.77 Å, 4 Ta at 2.77 Å

B) P6_3/mmc, 59.7 Å³ per formula unit, relative energy 27.8 kJ/mol; a = 5.477 Å, c = 22.992 Å
   Ta (0.000, 0.000, 0.750): 12 Pd at 2.74–2.78 Å, 6 Ta at 3.90 Å
   Ta (0.333, 0.667, 0.955): 12 Pd at 2.73–2.90 Å, 6 Ta at 3.78–3.99 Å
   Ta (0.333, 0.667, 0.151): 12 Pd at 2.74–2.77 Å, 6 Ta at 3.90–3.99 Å
   Pd (0.833, 0.666, 0.151): 8 Pd at 2.73–2.78 Å, 4 Ta at 2.74–2.90 Å
   Pd (0.168, 0.832, 0.448): 8 Pd at 2.72–2.88 Å, 4 Ta at 2.73–2.76 Å
   Pd (0.501, 0.499, 0.750): 8 Pd at 2.73–2.78 Å, 4 Ta at 2.74–2.77 Å

* * *

Polymorphs of TaReSe4 (±7 meV/atom)

A) Pm, 127.2 Å³ per formula unit, relative energy 0 meV/atom
   Ta: 6 Se at 2.54–2.67 Å, 2 Re at 2.84 Å
   Re: 6 Se at 2.50–2.61 Å, 2 Ta at 2.84 Å
   Se: 2 Re at 2.57 Å, 1 Ta at 2.67 Å
   Se: 2 Re at 2.50 Å, 1 Ta at 2.54 Å
   Se: 1 Re at 2.61 Å, 2 Ta at 2.64 Å
   Se: 2 Ta at 2.54 Å, 1 Re at 2.54 Å
B) P-6m2, 124.2 Å³ per formula unit, relative energy 89 meV/atom
   Ta: 6 Se at 2.58 Å
   Re: 6 Se at 2.51 Å
   Se: 3 Ta at 2.58 Å
   Se: 3 Re at 2.51 Å

* * *

Polymorphs of TaReSi (±0.5 kcal/mol)

a) P-62m, 43.9 Å³ per formula unit, energy above the lowest 0.9 kcal/mol; a = 6.822 Å, c = 3.270 Å
   Ta: 5 Si at 2.65–2.73 Å, 6 Re at 2.83–2.91 Å, 6 Ta at 3.27–3.61 Å
   Re: 4 Si at 2.41–2.56 Å, 6 Ta at 2.83–2.91 Å, 4 Re at 3.07–3.27 Å
   Si: 3 to 6 Re at 2.41–2.56 Å, 3 to 6 Ta at 2.65–2.73 Å
b) Cm, 44.4 Å³ per formula unit, energy above the lowest 0.0 kcal/mol; a = 13.244 Å, b = 6.967 Å, c = 6.659 Å, β = 119.9 °
   Ta: 5 to 6 Si at 2.60–3.50 Å, 6 Re at 2.77–3.15 Å, 6 Ta at 3.34–3.69 Å
   Re: 4 Si at 2.41–2.55 Å, 6 Ta at 2.77–3.15 Å, 3 to 4 Re at 2.91–3.74 Å
   Si: 3 to 6 Re at 2.41–2.55 Å, 3 to 6 Ta at 2.60–3.50 Å

* * *

Polymorphs of TaRu (±1.3 kJ/mol)

a) Cmmm, 31.3 Å³ per formula unit, energy above the lowest 40.6 kJ/mol; a = 3.267 Å, b = 4.605 Å, c = 4.157 Å
   Ta (0.500, 0.000, 0.500): 8 Ru at 2.64–3.10 Å, 8 Ta at 2.82–4.16 Å
   Ru (0.000, 0.000, 0.000): 8 Ta at 2.64–3.10 Å, 6 Ru at 2.82–3.27 Å
b) Pm-3m, 31.2 Å³ per formula unit, energy above the lowest 5.8 kJ/mol; a = 3.147 Å
   Ta (0.000, 0.000, 0.000): 8 Ru at 2.72 Å, 6 Ta at 3.15 Å
   Ru (0.500, 0.500, 0.500): 8 Ta at 2.72 Å, 6 Ru at 3.15 Å
c) P4/mmm, 31.2 Å³ per formula unit, energy above the lowest 0.0 kJ/mol; a = 3.034 Å, c = 3.385 Å
   Ta (0.500, 0.500, 0.500): 8 Ru at 2.73 Å, 6 Ta at 3.03–3.39 Å
   Ru (0.000, 0.000, 0.000): 8 Ta at 2.73 Å, 6 Ru at 3.03–3.39 Å